# Crystal structures of Er2AgIn (computed, ±0.6 kcal/mol)

a) Fm-3m, 96.3 Å³ per formula unit, energy above the lowest 0.8 kcal/mol; a = 7.277 Å
   Er (0.250, 0.250, 0.750): 4 In at 3.15 Å, 4 Ag at 3.15 Å, 6 Er at 3.64 Å
   In (0.500, 0.000, 0.500): 8 Er at 3.15 Å
   Ag (0.500, 0.000, 0.000): 8 Er at 3.15 Å

b) P4/mmm, 95.3 Å³ per formula unit, energy above the lowest 0.0 kcal/mol; a = 3.539 Å, c = 7.613 Å
   Er (0.500, 0.500, 0.764): 4 Ag at 3.08 Å, 4 In at 3.21 Å, 6 Er at 3.54–4.02 Å
   In (0.000, 0.000, 0.500): 8 Er at 3.21 Å, 4 In at 3.54 Å
   Ag (0.000, 0.000, 0.000): 8 Er at 3.08 Å, 4 Ag at 3.54 Å

---

# Crystal structures of AgErS2 (±3 kJ/mol)

1) P4/mmm, 81.5 Å³ per formula unit, energy above the lowest 43.1 kJ/mol; a = 3.905 Å, c = 5.348 Å
   Er (0.500, 0.500, 0.000): 6 S at 2.67–2.76 Å
   Ag (0.000, 0.000, 0.500): 6 S at 2.67–2.76 Å
   S (0.000, 0.000, 0.000): 2 Ag at 2.67 Å, 4 Er at 2.76 Å
   S (0.500, 0.500, 0.500): 2 Er at 2.67 Å, 4 Ag at 2.76 Å

2) P4_32_12, 87.5 Å³ per formula unit, energy above the lowest 0.0 kJ/mol; a = 7.554 Å, c = 12.275 Å
   Er (0.250, 0.499, 0.628): 6 S at 2.70–2.72 Å
   Ag (0.985, 0.263, 0.431): 5 S at 2.50–3.20 Å
   S (0.518, 0.768, 0.093): 3 Ag at 2.51–3.20 Å, 3 Er at 2.70–2.72 Å
   S (0.982, 0.232, 0.099): 2 Ag at 2.50–2.89 Å, 3 Er at 2.70–2.72 Å

3) I4_1/amd, 84.8 Å³ per formula unit, energy above the lowest 3.6 kJ/mol; a = 5.379 Å, c = 11.726 Å; origin choice 2
   Er (0.000, 0.250, 0.375): 6 S at 2.70 Å
   Ag (0.500, 0.250, 0.625): 6 S at 2.70–3.17 Å
   S (0.000, 0.250, 0.605): 3 Er at 2.70 Å, 3 Ag at 2.70–3.17 Å

4) I4_1md, 85.1 Å³ per formula unit, energy above the lowest 2.2 kJ/mol; a = 5.360 Å, c = 11.851 Å
   Er (0.000, 0.500, 0.003): 6 S at 2.68–2.73 Å
   Ag (0.500, 0.000, 0.966): 5 S at 2.69–2.78 Å
   S (0.000, 0.500, 0.233): 3 Ag at 2.69–2.75 Å, 3 Er at 2.69–2.73 Å
   S (0.000, 0.500, 0.777): 3 Er at 2.68 Å, 2 Ag at 2.78 Å

---

# Crystal structures of ErAgTe2 (±7 meV/atom)

1) P3m1, 122.4 Å³ per formula unit, relative energy 33 meV/atom; a = 4.404 Å, c = 7.285 Å
   Er (0.000, 0.000, 0.985): 6 Te at 3.00–3.09 Å, 3 Ag at 3.91 Å, 6 Er at 4.40 Å
   Ag (0.333, 0.667, 0.392): 4 Te at 2.72–2.81 Å, 3 Er at 3.91 Å
   Te (0.333, 0.667, 0.766): 1 Ag at 2.72 Å, 3 Er at 3.00 Å
   Te (0.667, 0.333, 0.227): 3 Ag at 2.81 Å, 3 Er at 3.09 Å
2) P-42_1m, 112.9 Å³ per formula unit, relative energy 0 meV/atom; a = 7.033 Å, c = 4.565 Å
   Er (0.000, 0.500, 0.197): 6 Te at 2.99–3.08 Å, 4 Ag at 3.63 Å, 2 Er at 4.56 Å
   Ag (0.000, 0.000, 0.000): 4 Te at 2.86 Å, 4 Er at 3.63 Å
   Te (0.298, 0.202, 0.291): 2 Ag at 2.86 Å, 3 Er at 2.99–3.08 Å

---

# Relaxed crystal structures (±5 kJ/mol per atom)

Er4Pd9Al24
Space group P-1 (No. 2), 37 atoms in the conventional cell
Cell: a = 7.462 Å, b = 7.462 Å, c = 13.038 Å, α = 79.03 °, β = 84.52 °, γ = 60.14 °
Er ×2 at 0.8322 0.5627 0.8080; neighbours 11 Al at 3.04–3.18 Å, 6 Pd at 3.27–3.50 Å, 3 Er at 4.28–4.33 Å
Er ×2 at 0.5008 0.2320 0.8080; neighbours 11 Al at 3.04–3.18 Å, 6 Pd at 3.27–3.50 Å, 3 Er at 4.28–4.33 Å
Al ×2 at 0.1664 0.5172 0.9445; neighbours 3 Pd at 2.53–2.60 Å, 5 Al at 2.74–2.86 Å, 3 Er at 3.04–3.17 Å
Al ×2 at 0.1668 0.9794 0.5615; neighbours 4 Pd at 2.55–2.74 Å, 6 Al at 2.81–2.94 Å
Al ×2 at 0.8335 0.6466 0.5593; neighbours 4 Pd at 2.53–2.66 Å, 6 Al at 2.88–2.93 Å, 1 Er at 3.18 Å
Al ×2 at 0.8344 0.3832 0.3300; neighbours 3 Pd at 2.51–2.53 Å, 5 Al at 2.81–2.89 Å, 2 Er at 3.08 Å
Al ×2 at 0.4941 0.9438 0.6702; neighbours 3 Pd at 2.50–2.53 Å, 5 Al at 2.81–2.89 Å, 2 Er at 3.07 Å
Al ×2 at 0.8396 0.2701 0.6694; neighbours 3 Pd at 2.51–2.53 Å, 5 Al at 2.81–2.88 Å, 2 Er at 3.06 Å
Al ×2 at 0.5014 0.8520 0.9444; neighbours 3 Pd at 2.53–2.60 Å, 5 Al at 2.74–2.86 Å, 3 Er at 3.04–3.17 Å
Al ×2 at 0.8316 0.1840 0.9530; neighbours 3 Pd at 2.55–2.62 Å, 5 Al at 2.79–2.82 Å, 2 Er at 3.09 Å
Al ×2 at 0.4999 0.6866 0.4408; neighbours 4 Pd at 2.53–2.66 Å, 6 Al at 2.88–2.93 Å, 1 Er at 3.18 Å
Al ×2 at 0.8358 0.8966 0.1835; neighbours 2 Pd at 2.49–2.55 Å, 6 Al at 2.67–2.86 Å, 2 Er at 3.06–3.09 Å
Al ×2 at 0.3711 0.6904 0.8153; neighbours 2 Pd at 2.48–2.55 Å, 6 Al at 2.68–2.83 Å, 2 Er at 3.07 Å
Al ×2 at 0.9570 0.8968 0.8163; neighbours 2 Pd at 2.49–2.55 Å, 6 Al at 2.67–2.85 Å, 2 Er at 3.06–3.09 Å
Pd ×2 at 0.5080 0.6124 0.6385; neighbours 8 Al at 2.48–2.74 Å, 2 Er at 3.27 Å
Pd ×2 at 0.8286 0.8286 0.0000; neighbours 8 Al at 2.53–2.62 Å, 4 Er at 3.47–3.50 Å
Pd ×2 at 0.8330 0.7050 0.3616; neighbours 8 Al at 2.49–2.73 Å, 2 Er at 3.28 Å
Pd ×2 at 0.8255 0.9536 0.6380; neighbours 8 Al at 2.49–2.73 Å, 2 Er at 3.29 Å
Pd ×1 at 0.5000 0.5000 0.0000; neighbours 8 Al at 2.55–2.59 Å, 4 Er at 3.49 Å
Volume 618.1 Å³ per formula unit, formation energy -2679 kJ/mol

---

ErPtAl
Space group Pnma (No. 62), 12 atoms in the conventional cell
Cell: a = 6.812 Å, b = 4.339 Å, c = 7.667 Å
Er ×4 at 0.4749 0.2500 0.8167; neighbours 6 Pt at 2.84–3.72 Å, 6 Al at 3.05–3.24 Å, 6 Er at 3.56–4.34 Å
Al ×4 at 0.8517 0.2500 0.0653; neighbours 4 Pt at 2.58–2.63 Å, 6 Er at 3.05–3.24 Å
Pt ×4 at 0.7268 0.2500 0.3856; neighbours 4 Al at 2.58–2.63 Å, 6 Er at 2.84–3.72 Å
Volume 56.7 Å³ per formula unit, formation energy -344 kJ/mol

---

ErRu2Al10
Space group Cmcm (No. 63), 52 atoms in the conventional cell
Cell: a = 9.023 Å, b = 10.164 Å, c = 9.062 Å
Er ×4 at 0.0000 0.6279 0.7500; neighbours 16 Al at 3.11–3.68 Å, 4 Ru at 3.43 Å
Al ×8 at 0.0000 0.8759 0.5479; neighbours 6 Al at 2.61–2.82 Å, 2 Ru at 2.63 Å, 1 Er at 3.11 Å
Al ×8 at 0.7250 0.0000 0.5000; neighbours 2 Ru at 2.55 Å, 8 Al at 2.70–2.85 Å, 2 Er at 3.31 Å
Al ×8 at 0.0000 0.6554 0.0999; neighbours 8 Al at 2.61–2.91 Å, 2 Ru at 2.61 Å, 2 Er at 3.18 Å
Al ×8 at 0.2206 0.8638 0.7500; neighbours 2 Ru at 2.56 Å, 8 Al at 2.64–2.87 Å, 2 Er at 3.12–3.68 Å
Al ×8 at 0.8489 0.1306 0.7500; neighbours 7 Al at 2.64–2.91 Å, 2 Ru at 2.72 Å, 1 Er at 3.15 Å
Ru ×8 at 0.7500 0.2500 0.5000; neighbours 10 Al at 2.55–2.72 Å, 2 Er at 3.43 Å
Volume 207.8 Å³ per formula unit, formation energy -656 kJ/mol

---

Er3Ru4Al12
Space group P6_3/mmc (No. 194), 38 atoms in the conventional cell
Cell: a = 8.718 Å, c = 9.474 Å
Er ×6 at 0.3859 0.1929 0.7500; neighbours 11 Al at 2.91–3.17 Å, 6 Ru at 3.33–3.75 Å, 2 Er at 3.67 Å
Al ×4 at 0.6667 0.3333 0.5177; neighbours 3 Ru at 2.52 Å, 6 Al at 2.73–3.00 Å, 3 Er at 3.06 Å
Al ×12 at 0.3253 0.1627 0.0763; neighbours 3 Ru at 2.56–2.65 Å, 6 Al at 2.73–2.96 Å, 3 Er at 3.12–3.17 Å
Al ×6 at 0.1217 0.5609 0.7500; neighbours 2 Ru at 2.54 Å, 8 Al at 2.77–3.00 Å, 2 Er at 3.00 Å
Al ×2 at 0.0000 0.0000 0.7500; neighbours 2 Ru at 2.37 Å, 3 Er at 2.91 Å, 6 Al at 2.96 Å
Ru ×6 at 0.0000 0.5000 0.5000; neighbours 8 Al at 2.52–2.65 Å, 4 Er at 3.33 Å
Ru ×2 at 0.0000 0.0000 0.5000; neighbours 8 Al at 2.37–2.56 Å, 6 Er at 3.75 Å
Volume 311.8 Å³ per formula unit, formation energy -1242 kJ/mol

---

Er2Al3Si2
Space group C2/m (No. 12), 14 atoms in the conventional cell
Cell: a = 10.020 Å, b = 4.000 Å, c = 6.516 Å, β = 100.62 °
Er ×4 at 0.8810 0.5000 0.6777; neighbours 5 Si at 2.84–2.97 Å, 7 Al at 2.98–3.48 Å, 6 Er at 3.62–4.43 Å
Al ×4 at 0.6949 0.0000 0.8654; neighbours 2 Si at 2.58 Å, 3 Al at 2.75–3.02 Å, 5 Er at 3.13–3.48 Å
Al ×2 at 0.5000 0.5000 0.0000; neighbours 2 Si at 2.69 Å, 4 Er at 2.98 Å, 2 Al at 3.02 Å
Si ×4 at 0.9060 0.0000 0.3614; neighbours 1 Si at 2.36 Å, 3 Al at 2.58–2.69 Å, 5 Er at 2.84–2.97 Å
Volume 128.3 Å³ per formula unit, formation energy -394 kJ/mol

---

ErAlSi
Space group I4_1md (No. 109), 12 atoms in the conventional cell
Cell: a = 4.041 Å, c = 14.389 Å
Er ×4 at 0.0000 0.5000 0.1236; neighbours 6 Si at 3.08–3.17 Å, 6 Al at 3.10–3.13 Å, 8 Er at 4.04–4.13 Å
Al ×4 at 0.0000 0.0000 0.4578; neighbours 3 Si at 2.36 Å, 6 Er at 3.10–3.13 Å
Si ×4 at 0.5000 0.0000 0.0436; neighbours 3 Al at 2.36 Å, 6 Er at 3.08–3.17 Å
Volume 58.7 Å³ per formula unit, formation energy -180 kJ/mol